Relaxed crystal structure (calculated, ±0.03 eV/atom)

Li2CoAlO4
Space group Pna2_1 (No. 33), 32 atoms in the conventional cell
Cell: a = 10.757 Å, b = 6.242 Å, c = 4.917 Å
Li ×4 at 0.8364 0.5050 0.7551
Li ×4 at 0.0822 0.7459 0.7550
Al ×4 at 0.4141 0.7425 0.2609
Co ×4 at 0.6686 0.5112 0.2577
O ×4 at 0.3364 0.5132 0.1375
O ×4 at 0.8348 0.5229 0.1592
O ×4 at 0.0710 0.7560 0.1579
O ×4 at 0.4095 0.7318 0.6198
Volume 82.5 Å³ per formula unit, formation energy -2.303 eV/atom